Crystal structures (calculated, ±0.03 eV per atom)

RbTiTaO5
Space group Pnma (No. 62), 32 atoms in the conventional cell
Cell: a = 6.411 Å, b = 3.807 Å, c = 18.853 Å
Rb ×4 at 0.7893 0.2500 0.1953; neighbours 10 O at 2.90–3.64 Å
Ta ×4 at 0.7687 0.2500 0.8942; neighbours 6 O at 1.79–2.29 Å
Ti ×4 at 0.3177 0.2500 0.9673; neighbours 6 O at 1.76–2.24 Å
O ×4 at 0.0642 0.2500 0.9313; neighbours 1 Ti at 1.76 Å, 1 Ta at 2.02 Å, 2 Rb at 3.19 Å
O ×4 at 0.4634 0.2500 0.8825; neighbours 1 Ti at 1.85 Å, 1 Ta at 1.97 Å, 2 Rb at 2.90 Å
O ×4 at 0.2376 0.2500 0.0777; neighbours 2 Ta at 1.98 Å, 1 Ti at 2.14 Å, 1 Rb at 3.63 Å
O ×4 at 0.6450 0.2500 0.0083; neighbours 3 Ti at 1.97–2.24 Å, 1 Ta at 2.29 Å, 1 Rb at 3.64 Å
O ×4 at 0.8421 0.2500 0.8025; neighbours 1 Ta at 1.79 Å, 4 Rb at 2.90–3.04 Å
Volume 115.0 Å³ per formula unit, formation energy −24.37 eV per formula unit

ZnCu2B2O6
Space group P2_1/c (No. 14), 44 atoms in the conventional cell
Cell: a = 3.224 Å, b = 14.814 Å, c = 9.111 Å, β = 93.84 °
Zn ×4 at 0.3001 0.1377 0.1301; neighbours 5 O at 2.02–2.13 Å
Cu ×4 at 0.8329 0.2596 0.3787; neighbours 5 O at 1.86–2.34 Å
Cu ×4 at 0.8101 0.0431 0.3631; neighbours 4 O at 1.91–1.96 Å
B ×4 at 0.6459 0.4199 0.3340; neighbours 3 O at 1.33–1.44 Å
B ×4 at 0.6847 0.8475 0.4053; neighbours 3 O at 1.35–1.41 Å
O ×4 at 0.4001 0.0057 0.2074; neighbours 1 B at 1.33 Å, 1 Cu at 1.95 Å, 1 Zn at 2.10 Å
O ×4 at 0.8275 0.3838 0.4595; neighbours 1 B at 1.36 Å, 1 Cu at 1.98 Å, 1 Zn at 2.13 Å
O ×4 at 0.8192 0.9268 0.4641; neighbours 1 B at 1.35 Å, 2 Cu at 1.95 Å
O ×4 at 0.8227 0.1558 0.2628; neighbours 2 Cu at 1.86–1.91 Å, 2 Zn at 2.02 Å
O ×4 at 0.7223 0.7665 0.4733; neighbours 1 B at 1.35 Å, 2 Cu at 1.94–2.34 Å, 1 Zn at 2.13 Å
O ×4 at 0.5095 0.3471 0.2378; neighbours 2 B at 1.41–1.44 Å, 1 Cu at 2.06 Å
Volume 108.5 Å³ per formula unit, formation energy −20.52 eV per formula unit

AgClO3
Space group I4/m (No. 87), 40 atoms in the conventional cell
Cell: a = 8.468 Å, c = 7.827 Å
Ag ×4 at 0.5000 0.5000 0.2013; neighbours 8 O at 2.52–2.67 Å
Ag ×4 at 0.0000 0.5000 0.7500; neighbours 4 O at 2.38 Å
Cl ×8 at 0.6957 0.2387 0.5000; neighbours 3 O at 1.49 Å
O ×8 at 0.7573 0.0744 0.5000; neighbours 1 Cl at 1.49 Å, 2 Ag at 2.67 Å
O ×16 at 0.9093 0.2495 0.8474; neighbours 1 Cl at 1.49 Å, 2 Ag at 2.38–2.52 Å
Volume 70.2 Å³ per formula unit, formation energy −0.39 eV per formula unit

Sr4CaCu4YGa2O14
Space group C2 (No. 5), 52 atoms in the conventional cell
Cell: a = 23.495 Å, b = 5.325 Å, c = 5.414 Å, β = 103.31 °
Sr ×4 at 0.6494 0.5025 0.1616; neighbours 9 O at 2.44–3.06 Å
Sr ×4 at 0.8489 0.5025 0.3631; neighbours 9 O at 2.44–3.04 Å
Ca ×2 at 0.5000 0.5007 0.0000; neighbours 8 O at 2.41–2.47 Å
Y ×2 at 0.5000 0.0006 0.5000; neighbours 8 O at 2.36–2.40 Å
Ga ×4 at 0.7499 0.0467 0.1788; neighbours 4 O at 1.83–1.89 Å
Cu ×4 at 0.5733 0.0003 0.0723; neighbours 5 O at 1.91–2.35 Å
Cu ×4 at 0.9268 0.0004 0.4271; neighbours 5 O at 1.90–2.36 Å
O ×4 at 0.7508 0.8989 0.8641; neighbours 2 Ga at 1.88 Å, 2 Sr at 2.44 Å
O ×4 at 0.5635 0.2474 0.3162; neighbours 2 Cu at 1.91 Å, 1 Y at 2.37 Å, 1 Ca at 2.41 Å, 2 Sr at 2.70–2.72 Å
O ×4 at 0.9365 0.2557 0.6811; neighbours 2 Cu at 1.91 Å, 1 Y at 2.36 Å, 1 Ca at 2.42 Å, 2 Sr at 2.70–2.72 Å
O ×4 at 0.6760 0.4826 0.6348; neighbours 1 Ga at 1.83 Å, 1 Cu at 2.36 Å, 4 Sr at 2.50–3.06 Å
O ×4 at 0.8244 0.4799 0.7875; neighbours 1 Ga at 1.83 Å, 1 Cu at 2.35 Å, 4 Sr at 2.50–3.04 Å
O ×4 at 0.5664 0.7543 0.8110; neighbours 2 Cu at 1.90 Å, 1 Y at 2.40 Å, 1 Ca at 2.46 Å, 2 Sr at 2.73 Å
O ×4 at 0.9335 0.7453 0.1896; neighbours 2 Cu at 1.90 Å, 1 Y at 2.40 Å, 1 Ca at 2.47 Å, 2 Sr at 2.72–2.75 Å
Volume 329.5 Å³ per formula unit, formation energy −60.82 eV per formula unit